## Crystal structure (computed, ±0.7 kcal/mol per atom)

### Ba3Sr5MnTi7O20
Space group P1 (No. 1), 144 atoms in the conventional cell
Cell: a = 11.250 Å, b = 11.298 Å, c = 17.722 Å, α = 71.53 °, β = 71.60 °, γ = 89.93 °
Ba: neighbours 9 to 10 O at 2.59–3.64 Å
Sr: neighbours 9 to 10 O at 2.37–3.36 Å
Ti: neighbours 4 to 6 O at 1.80–2.72 Å
Mn: neighbours 4 O at 2.00–2.12 Å
O: neighbours 0 to 2 Ti at 1.80–2.72 Å, 0 to 4 Sr at 2.37–3.36 Å, 0 to 4 Ba at 2.59–3.64 Å, 0 to 2 Mn at 2.00–2.12 Å
Volume 503.8 Å³ per formula unit, formation energy -2593 kcal/mol